Polymorphs of LiY3 (calculated, ±0.6 kcal/mol)

1) I4/mmm, 119.5 Å³ per formula unit, energy above the lowest 1.1 kcal/mol
   Li: 12 Y at 3.36–3.56 Å
   Y: 8 Y at 3.36–3.56 Å, 4 Li at 3.56 Å
   Y: 4 Li at 3.36 Å, 8 Y at 3.56 Å

2) Fm-3m, 119.0 Å³ per formula unit, energy above the lowest 0.0 kcal/mol
   Li: 14 Y at 3.38–3.90 Å
   Y: 10 Y at 3.38–3.90 Å, 4 Li at 3.38 Å
   Y: 8 Y at 3.38 Å, 6 Li at 3.90 Å

3) Pm-3m, 119.7 Å³ per formula unit, energy above the lowest 1.2 kcal/mol
   Li: 12 Y at 3.49 Å
   Y: 8 Y at 3.49 Å, 4 Li at 3.49 Å

* * *

Mg6YJO8, J = Ti, V, Cr and Fe, space group P4/mmm (No. 123) (±0.7 kcal/mol per atom)

- Mg6YTiO8: a 4.346 Å, c 8.686 Å, J–O distance 2.17 Å, formation energy from the elements −1067 kcal/mol
- Mg6YVO8: a 4.336 Å, c 8.641 Å, J–O distance 2.17 Å, formation energy from the elements −1053 kcal/mol
- Mg6YCrO8: a 4.331 Å, c 8.862 Å, J–O distance 2.17 Å, formation energy from the elements −1041 kcal/mol
- Mg6YFeO8: a 4.324 Å, c 8.677 Å, J–O distance 2.16 Å, formation energy from the elements −1043 kcal/mol

* * *

Mg14YJ, J = Zr, Nb, Mo and Cd, space group Amm2 (No. 38) (±0.05 eV/atom)

compound,a (Å),b (Å),c (Å),volume per formula unit (Å³),energy of formation (eV/atom)
Mg14YZr,10.330,6.422,11.293,374.6,0.029
Mg14YNb,10.278,6.266,11.326,364.7,0.081
Mg14YMo,10.245,6.187,11.302,358.2,0.107
Mg14YCd,10.256,6.396,11.293,370.4,-0.025

* * *

Mg6YZO8, Z = Ti, V, Fe, Co and Zn, space group P4/mmm (No. 123) (±0.7 kcal/mol per atom)

compound,a (Å),c (Å),formation energy (kcal/mol)
Mg6YTiO8,4.378,8.799,−1039
Mg6YVO8,4.380,8.723,−1034
Mg6YFeO8,4.330,8.836,−1020
Mg6YCoO8,4.324,8.762,−1034
Mg6YZnO8,4.376,8.848,−1023